Crystal structures (calculated, ±5 kJ/mol per atom)

Cu7La3Zr2O12
Space group I4_1/acd (No. 142), 192 atoms in the conventional cell, origin choice 2
Cell: a = 13.615 Å, c = 12.516 Å
La ×8 at 0.5000 0.7500 0.6250; neighbours 8 O at 2.56–2.62 Å
La ×16 at 0.8705 0.5000 0.2500; neighbours 8 O at 2.48–2.67 Å
Zr ×16 at 0.5000 0.0000 0.5000; neighbours 6 O at 2.09–2.14 Å
Cu ×8 at 0.0000 0.2500 0.3750; neighbours 4 O at 2.05 Å
Cu ×16 at 0.8267 0.0767 0.1250; neighbours 4 O at 2.11–2.38 Å
Cu ×32 at 0.4174 0.9119 0.3074; neighbours 4 O at 2.01–2.29 Å
O ×32 at 0.0210 0.4352 0.1545; neighbours 3 Cu at 2.11–2.29 Å, 1 Zr at 2.14 Å, 2 La at 2.53–2.56 Å
O ×32 at 0.4428 0.1389 0.0342; neighbours 2 Cu at 2.05–2.13 Å, 1 Zr at 2.09 Å, 2 La at 2.62–2.67 Å
O ×32 at 0.3538 0.9792 0.9476; neighbours 2 Cu at 2.01–2.38 Å, 1 Zr at 2.11 Å, 2 La at 2.48–2.50 Å
Volume 290.0 Å³ per formula unit, formation energy -5149 kJ/mol

La5Cu19P12
Space group P-62m (No. 189), 36 atoms in the conventional cell
Cell: a = 12.702 Å, c = 3.955 Å
La ×3 at 0.8077 0.0000 0.5000; neighbours 8 P at 2.98–3.79 Å, 10 Cu at 3.14–3.23 Å, 4 La at 3.96–4.23 Å
La ×2 at 0.3333 0.6667 0.0000; neighbours 6 P at 2.98 Å, 12 Cu at 3.17–3.72 Å, 2 La at 3.96 Å
Cu ×6 at 0.8268 0.2059 0.0000; neighbours 4 P at 2.36–2.55 Å, 5 Cu at 2.75–2.90 Å, 3 La at 3.17–3.19 Å
Cu ×6 at 0.4829 0.3657 0.5000; neighbours 4 P at 2.39–2.47 Å, 5 Cu at 2.58–2.90 Å, 3 La at 3.22–3.24 Å
Cu ×3 at 0.5517 0.5517 0.0000; neighbours 5 P at 2.33–2.82 Å, 8 Cu at 2.75–2.86 Å, 2 La at 3.72 Å
Cu ×3 at 0.2882 0.0000 0.5000; neighbours 4 P at 2.32–2.44 Å, 6 Cu at 2.75–2.84 Å, 2 La at 3.23 Å
Cu ×1 at 0.0000 0.0000 0.0000; neighbours 3 P at 2.24 Å, 6 La at 3.14 Å
P ×6 at 0.1721 0.4799 0.5000; neighbours 7 Cu at 2.32–2.82 Å, 3 La at 2.98–3.79 Å
P ×3 at 0.0000 0.6319 0.0000; neighbours 7 Cu at 2.33–2.55 Å, 2 La at 2.98 Å
P ×3 at 0.1761 0.0000 0.0000; neighbours 5 Cu at 2.24–2.44 Å, 4 La at 3.07 Å
Volume 552.6 Å³ per formula unit, formation energy -2156 kJ/mol

LaCu4P3
Space group P4/nmm (No. 129), 16 atoms in the conventional cell, origin choice 2
Cell: a = 5.793 Å, c = 7.313 Å
La ×2 at 0.2500 0.2500 0.9758; neighbours 9 P at 3.05–3.26 Å, 8 Cu at 3.13–3.18 Å, 4 La at 4.11 Å
Cu ×8 at 0.0208 0.4792 0.3271; neighbours 4 P at 2.39–2.45 Å, 5 Cu at 2.55–3.14 Å, 2 La at 3.13–3.18 Å
P ×4 at 0.2500 0.7500 0.1536; neighbours 1 P at 2.25 Å, 4 Cu at 2.42 Å, 4 La at 3.05–3.18 Å
P ×2 at 0.2500 0.2500 0.5300; neighbours 8 Cu at 2.39–2.45 Å, 1 La at 3.26 Å
Volume 122.7 Å³ per formula unit, formation energy -438 kJ/mol

LaCuPb
Space group P6_3/mmc (No. 194), 6 atoms in the conventional cell
Cell: a = 4.602 Å, c = 8.136 Å
La ×2 at 0.0000 0.0000 0.0000; neighbours 6 Cu at 3.35 Å, 6 Pb at 3.35 Å, 8 La at 4.07–4.60 Å
Cu ×2 at 0.6667 0.3333 0.7500; neighbours 3 Pb at 2.66 Å, 6 La at 3.35 Å
Pb ×2 at 0.6667 0.3333 0.2500; neighbours 3 Cu at 2.66 Å, 6 La at 3.35 Å
Volume 74.6 Å³ per formula unit, formation energy -173 kJ/mol

LaPdCu
Space group P-62m (No. 189), 9 atoms in the conventional cell
Cell: a = 7.299 Å, c = 4.026 Å
La ×3 at 0.5979 0.0000 0.5000; neighbours 5 Pd at 2.93–3.00 Å, 6 Cu at 3.25–3.33 Å, 8 La at 3.85–5.08 Å
Cu ×3 at 0.2345 0.0000 0.0000; neighbours 4 Pd at 2.64–2.86 Å, 2 Cu at 2.96 Å, 6 La at 3.25–3.33 Å
Pd ×2 at 0.3333 0.6667 0.0000; neighbours 3 Cu at 2.86 Å, 6 La at 3.00 Å
Pd ×1 at 0.0000 0.0000 0.5000; neighbours 6 Cu at 2.64 Å, 3 La at 2.93 Å
Volume 61.9 Å³ per formula unit, formation energy -148 kJ/mol

CuLa2S4
Space group P2_1/c (No. 14), 28 atoms in the conventional cell
Cell: a = 7.717 Å, b = 7.508 Å, c = 10.748 Å, β = 104.06 °
La ×4 at 0.5601 0.2971 0.8563; neighbours 9 S at 2.90–3.61 Å
La ×4 at 0.0293 0.6241 0.3258; neighbours 8 S at 2.84–3.38 Å
Cu ×4 at 0.8167 0.6137 0.0072; neighbours 4 S at 2.23–2.92 Å
S ×4 at 0.6091 0.9428 0.9713; neighbours 1 S at 2.11 Å, 4 La at 2.92–3.61 Å, 1 Cu at 2.92 Å
S ×4 at 0.7021 0.0764 0.6295; neighbours 1 Cu at 2.26 Å, 5 La at 2.94–3.34 Å
S ×4 at 0.7483 0.6066 0.7910; neighbours 1 Cu at 2.25 Å, 4 La at 2.90–2.93 Å
S ×4 at 0.0548 0.7847 0.0864; neighbours 1 Cu at 2.23 Å, 4 La at 2.84–2.95 Å
Volume 151.0 Å³ per formula unit, formation energy -1278 kJ/mol

CuLa2S4
Space group I4/mmm (No. 139), 14 atoms in the conventional cell
Cell: a = 4.400 Å, c = 15.474 Å
La ×4 at 0.5000 0.5000 0.8645; neighbours 9 S at 2.84–3.19 Å
Cu ×2 at 0.0000 0.0000 0.0000; neighbours 6 S at 2.20–2.80 Å
S ×4 at 0.5000 0.0000 0.5000; neighbours 2 Cu at 2.20 Å, 4 La at 3.04 Å
S ×4 at 0.5000 0.5000 0.6809; neighbours 1 Cu at 2.80 Å, 5 La at 2.84–3.19 Å
Volume 149.8 Å³ per formula unit, formation energy -1209 kJ/mol

CuLa3SiS7
Space group P6_3 (No. 173), 24 atoms in the conventional cell
Cell: a = 10.290 Å, c = 5.772 Å
La ×6 at 0.3573 0.2341 0.7496; neighbours 8 S at 2.87–3.10 Å
Cu ×2 at 0.0000 0.0000 0.7698; neighbours 3 S at 2.27 Å
Si ×2 at 0.6667 0.3333 0.1651; neighbours 4 S at 2.10–2.13 Å
S ×6 at 0.2504 0.1652 0.2601; neighbours 1 Cu at 2.27 Å, 4 La at 2.87–3.10 Å
S ×6 at 0.5252 0.1152 0.0253; neighbours 1 Si at 2.13 Å, 3 La at 2.91–3.05 Å
S ×2 at 0.6667 0.3333 0.5280; neighbours 1 Si at 2.10 Å, 3 La at 3.09 Å
Volume 264.7 Å³ per formula unit, formation energy -2208 kJ/mol